Relaxed crystal structure (computed, ±3 kJ/mol per atom)

TaClF8
Space group Pcca (No. 54), 40 atoms in the conventional cell
Cell: a = 9.917 Å, b = 5.757 Å, c = 10.481 Å
Ta ×4; neighbours 6 F at 1.86–1.96 Å
Cl ×4; neighbours 2 F at 1.57 Å
F ×8; neighbours 1 Cl at 1.57 Å
F ×8; neighbours 1 Ta at 1.86 Å
F ×8; neighbours 1 Ta at 1.96 Å
F ×8; neighbours 1 Ta at 1.89 Å
Volume 149.6 Å³ per formula unit, formation energy -2157 kJ/mol